Crystal structures (calculated, from a machine-learned potential, ±0.7 kcal/mol per atom)

### CaCu3Sb4O12
Space group Im-3 (No. 204), 40 atoms in the conventional cell
Cell: a = 7.696 Å
Ca ×2 at 0.5000 0.5000 0.5000; neighbours 12 O at 2.65 Å
Cu ×6 at 0.0000 0.0000 0.5000; neighbours 4 O at 2.16 Å
Sb ×8 at 0.7500 0.7500 0.7500; neighbours 6 O at 2.01 Å
O ×24 at 0.2098 0.6855 0.5000; neighbours 2 Sb at 2.01 Å, 1 Cu at 2.16 Å, 1 Ca at 2.65 Å
Volume 227.9 Å³ per formula unit, formation energy -679 kcal/mol
Same arrangement of atoms: Cu3PrRu4O12, SrCu3Ti4O12, NdMn3V4O12, CaCu3Sn4O12

### Ca2CuSbO6
Space group P2_1/m (No. 11), 20 atoms in the conventional cell
Cell: a = 5.658 Å, b = 7.414 Å, c = 5.829 Å, β = 102.45 °
Ca ×2 at 0.9718 0.7500 0.9293; neighbours 8 O at 2.37–2.58 Å
Ca ×2 at 0.4565 0.7500 0.4582; neighbours 6 O at 2.27–2.51 Å
Cu ×2 at 0.0000 0.5000 0.5000; neighbours 4 O at 1.85–1.92 Å
Sb ×2 at 0.5000 0.5000 0.0000; neighbours 6 O at 1.93–2.02 Å
O ×4 at 0.1630 0.4594 0.8062; neighbours 1 Cu at 1.85 Å, 1 Sb at 2.02 Å, 2 Ca at 2.42–2.58 Å
O ×4 at 0.3580 0.0513 0.2652; neighbours 1 Sb at 1.93 Å, 3 Ca at 2.27–2.51 Å
O ×2 at 0.5962 0.2500 0.9510; neighbours 2 Sb at 1.97 Å, 2 Ca at 2.34–2.39 Å
O ×2 at 0.0764 0.7500 0.5563; neighbours 2 Cu at 1.92 Å, 2 Ca at 2.34–2.37 Å
Volume 119.4 Å³ per formula unit, formation energy -488 kcal/mol

### CaCu2Si8O20
Space group P-42_1c (No. 114), 62 atoms in the conventional cell
Cell: a = 7.193 Å, c = 15.080 Å
Ca ×2 at 0.0000 0.0000 0.0000; neighbours 8 O at 2.40–2.49 Å
Cu ×4 at 0.5000 0.0000 0.0867; neighbours 4 O at 1.79–1.81 Å
Si ×8 at 0.1821 0.2554 0.1469; neighbours 4 O at 1.59–1.64 Å
Si ×8 at 0.2569 0.1846 0.3540; neighbours 4 O at 1.59–1.64 Å
O ×8 at 0.2688 0.1000 0.0819; neighbours 1 Si at 1.61 Å, 1 Cu at 1.81 Å, 1 Ca at 2.40 Å
O ×8 at 0.0975 0.2713 0.4145; neighbours 1 Si at 1.59 Å, 1 Cu at 1.79 Å
O ×8 at 0.2260 0.0387 0.8764; neighbours 2 Si at 1.64 Å, 1 Ca at 2.49 Å
O ×8 at 0.7660 0.5338 0.1254; neighbours 2 Si at 1.59 Å
O ×8 at 0.7130 0.7236 0.7491; neighbours 2 Si at 1.60 Å
Volume 390.1 Å³ per formula unit, formation energy -1948 kcal/mol

### CaCuSi2O6
Space group P-1 (No. 2), 20 atoms in the conventional cell
Cell: a = 5.195 Å, b = 6.487 Å, c = 6.873 Å, α = 85.32 °, β = 76.70 °, γ = 78.25 °
Ca ×2 at 0.2461 0.6954 0.2918; neighbours 8 O at 2.27–2.90 Å
Cu ×2 at 0.7551 0.9049 0.0937; neighbours 6 O at 1.95–2.33 Å
Si ×2 at 0.7221 0.8122 0.6223; neighbours 4 O at 1.58–1.69 Å
Si ×2 at 0.7821 0.3768 0.1953; neighbours 4 O at 1.59–1.67 Å
O ×2 at 0.4902 0.6657 0.6354; neighbours 2 Si at 1.66 Å, 2 Ca at 2.54–2.90 Å
O ×2 at 0.0173 0.3686 0.3236; neighbours 2 Si at 1.65–1.69 Å, 2 Ca at 2.60–2.72 Å
O ×2 at 0.8277 0.8890 0.4001; neighbours 1 Si at 1.58 Å, 1 Cu at 2.21 Å, 1 Ca at 2.27 Å
O ×2 at 0.6911 0.6090 0.1098; neighbours 1 Si at 1.59 Å, 1 Cu at 2.00 Å, 1 Ca at 2.34 Å
O ×2 at 0.1362 0.8031 0.9691; neighbours 1 Si at 1.62 Å, 2 Cu at 1.97–2.07 Å, 1 Ca at 2.43 Å
O ×2 at 0.3777 0.0154 0.2094; neighbours 1 Si at 1.60 Å, 2 Cu at 1.95–2.33 Å, 1 Ca at 2.30 Å
Volume 110.3 Å³ per formula unit, formation energy -647 kcal/mol


Crystal structures (±0.03 eV/atom)

Ca3Cu2Si3O12
Space group Ia-3d (No. 230), 160 atoms in the conventional cell
Cell: a = 11.928 Å
Ca ×24 at 0.8750 0.5000 0.2500; neighbours 8 O at 2.34–2.47 Å
Cu ×16 at 0.5000 0.5000 0.5000; neighbours 6 O at 1.98 Å
Si ×24 at 0.5000 0.7500 0.3750; neighbours 4 O at 1.64 Å
O ×96 at 0.0957 0.2014 0.2887; neighbours 1 Si at 1.64 Å, 1 Cu at 1.98 Å, 2 Ca at 2.34–2.47 Å
Volume 212.1 Å³ per formula unit, formation energy -2.626 eV/atom

---

Ca3Cu2Si4O14
Space group C2/c (No. 15), 92 atoms in the conventional cell
Cell: a = 16.495 Å, b = 7.622 Å, c = 9.999 Å, β = 122.23 °
Ca ×8 at 0.6989 0.5342 0.4656; neighbours 8 O at 2.31–2.99 Å
Ca ×4 at 0.5000 0.1608 0.7500; neighbours 6 O at 2.31–2.67 Å
Cu ×4 at 0.5000 0.7202 0.7500; neighbours 6 O at 1.83–2.43 Å
Cu ×4 at 0.0000 0.0000 0.0000; neighbours 6 O at 1.84–2.28 Å
Si ×8 at 0.3241 0.7780 0.3394; neighbours 4 O at 1.59–1.66 Å
Si ×8 at 0.8736 0.3474 0.8575; neighbours 4 O at 1.59–1.67 Å
O ×8 at 0.5942 0.7182 0.4983; neighbours 1 Si at 1.59 Å, 1 Cu at 2.28 Å, 2 Ca at 2.31–2.38 Å
O ×8 at 0.4381 0.4546 0.2872; neighbours 2 Cu at 1.83 Å, 1 Ca at 2.40 Å
O ×8 at 0.5475 0.0973 0.1824; neighbours 1 Si at 1.61 Å, 1 Cu at 1.89 Å, 1 Ca at 2.35 Å
O ×8 at 0.6018 0.3568 0.5280; neighbours 1 Si at 1.61 Å, 2 Cu at 1.89–2.43 Å, 1 Ca at 2.42 Å
O ×8 at 0.2788 0.2137 0.1845; neighbours 2 Si at 1.66 Å, 2 Ca at 2.65–2.99 Å
O ×8 at 0.6659 0.0221 0.5927; neighbours 2 Si at 1.64–1.67 Å, 1 Ca at 2.62 Å
O ×8 at 0.1793 0.2861 0.3221; neighbours 1 Si at 1.59 Å, 3 Ca at 2.31–2.67 Å
Volume 265.9 Å³ per formula unit, formation energy -2.722 eV/atom

---

Ca3Cu5Si9O26
Space group C2/c (No. 15), 172 atoms in the conventional cell
Cell: a = 10.127 Å, b = 9.984 Å, c = 19.902 Å, β = 91.60 °
Ca ×4 at 0.0000 0.2730 0.7500; neighbours 8 O at 2.36–2.67 Å
Ca ×8 at 0.9733 0.7364 0.9303; neighbours 8 O at 2.35–2.83 Å
Cu ×4 at 0.2500 0.7500 0.0000; neighbours 4 O at 1.91–1.96 Å
Cu ×8 at 0.2307 0.7418 0.8388; neighbours 4 O at 1.90–2.06 Å
Cu ×8 at 0.4710 0.4890 0.8290; neighbours 4 O at 1.91–1.98 Å
Si ×8 at 0.9968 0.2460 0.9113; neighbours 4 O at 1.58–1.64 Å
Si ×8 at 0.1981 0.4551 0.9064; neighbours 4 O at 1.60–1.66 Å
Si ×8 at 0.2278 0.4655 0.1957; neighbours 4 O at 1.60–1.67 Å
Si ×4 at 0.0000 0.2800 0.2500; neighbours 4 O at 1.62 Å
Si ×8 at 0.2855 0.4649 0.0506; neighbours 4 O at 1.59–1.65 Å
O ×8 at 0.0882 0.3533 0.8711; neighbours 2 Si at 1.64 Å, 1 Ca at 2.67 Å
O ×8 at 0.9120 0.1700 0.8525; neighbours 1 Si at 1.62 Å, 2 Cu at 1.96–1.98 Å, 1 Ca at 2.47 Å
O ×8 at 0.9589 0.1937 0.1839; neighbours 1 Si at 1.62 Å, 2 Cu at 1.98–2.06 Å, 1 Ca at 2.49 Å
O ×8 at 0.9133 0.3155 0.9677; neighbours 1 Si at 1.58 Å, 1 Cu at 1.91 Å, 1 Ca at 2.36 Å
O ×8 at 0.1885 0.6179 0.2096; neighbours 1 Si at 1.60 Å, 1 Cu at 1.90 Å, 1 Ca at 2.36 Å
O ×8 at 0.1546 0.6075 0.8936; neighbours 1 Si at 1.60 Å, 1 Cu at 1.91 Å, 1 Ca at 2.37 Å
O ×8 at 0.3788 0.4286 0.2147; neighbours 1 Si at 1.61 Å, 1 Cu at 1.95 Å, 1 Ca at 2.45 Å
O ×8 at 0.1878 0.4231 0.9879; neighbours 2 Si at 1.63–1.66 Å, 1 Ca at 2.83 Å
O ×8 at 0.1967 0.4248 0.1156; neighbours 2 Si at 1.65–1.67 Å, 1 Ca at 2.51 Å
O ×8 at 0.1290 0.3717 0.2380; neighbours 2 Si at 1.62 Å
O ×8 at 0.3433 0.6130 0.0534; neighbours 1 Si at 1.59 Å, 1 Cu at 1.96 Å, 1 Ca at 2.40 Å
O ×8 at 0.0927 0.1410 0.9525; neighbours 2 Si at 1.63 Å, 1 Ca at 2.73 Å
O ×8 at 0.6573 0.4103 0.6149; neighbours 1 Si at 1.60 Å, 1 Cu at 1.91 Å, 1 Ca at 2.35 Å
Volume 502.9 Å³ per formula unit, formation energy -2.716 eV/atom

---

CaCu2Sn2O8
Space group P2_1/c (No. 14), 52 atoms in the conventional cell
Cell: a = 6.162 Å, b = 8.829 Å, c = 12.899 Å, β = 92.91 °
Ca ×4 at 0.3990 0.1741 0.5244; neighbours 6 O at 2.24–2.55 Å
Cu ×4 at 0.7645 0.1981 0.3297; neighbours 4 O at 1.78–1.90 Å
Cu ×4 at 0.1139 0.0653 0.1308; neighbours 4 O at 1.81–1.92 Å
Sn ×4 at 0.4048 0.4535 0.3240; neighbours 5 O at 1.94–2.57 Å
Sn ×4 at 0.9435 0.0696 0.6454; neighbours 5 O at 1.91–2.19 Å
O ×4 at 0.4897 0.2510 0.8628; neighbours 1 Cu at 1.82 Å, 1 Sn at 1.94 Å, 1 Ca at 2.28 Å
O ×4 at 0.8423 0.9961 0.0931; neighbours 1 Cu at 1.82 Å, 1 Sn at 1.94 Å
O ×4 at 0.2781 0.5500 0.9630; neighbours 1 Sn at 1.91 Å, 2 Ca at 2.24–2.27 Å
O ×4 at 0.4025 0.1199 0.1342; neighbours 1 Cu at 1.84 Å, 1 Sn at 1.95 Å, 1 Ca at 2.30 Å
O ×4 at 0.9593 0.8485 0.6889; neighbours 1 Cu at 1.78 Å, 1 Sn at 2.03 Å
O ×4 at 0.1987 0.8943 0.2156; neighbours 2 Cu at 1.85–1.92 Å, 2 Sn at 2.06–2.57 Å
O ×4 at 0.7135 0.5135 0.8230; neighbours 1 Cu at 1.90 Å, 2 Sn at 2.02–2.19 Å, 1 Ca at 2.55 Å
O ×4 at 0.0531 0.2485 0.0744; neighbours 1 Cu at 1.81 Å, 1 Sn at 1.98 Å, 1 Ca at 2.36 Å
Volume 175.2 Å³ per formula unit, formation energy -1.418 eV/atom